Crystal structures (computed, from a machine-learned potential, ±1.5 kcal/mol per atom)

### Mg2Dy3WS8
Space group R-3m (No. 166), 42 atoms in the conventional cell
Cell: a = 7.768 Å, c = 18.470 Å
Dy ×9 at 0.1667 0.8333 0.3333; neighbours 6 S at 2.67–2.72 Å
Mg ×6 at 0.3333 0.6667 0.5417; neighbours 4 S at 2.39–2.49 Å
W ×3 at 0.0000 0.0000 0.5000; neighbours 6 S at 2.54 Å
S ×18 at 0.1556 0.8444 0.5783; neighbours 1 Mg at 2.49 Å, 1 W at 2.54 Å, 2 Dy at 2.72 Å
S ×6 at 0.0000 0.0000 0.2546; neighbours 1 Mg at 2.39 Å, 3 Dy at 2.67 Å
Volume 321.8 Å³ per formula unit, formation energy -564 kcal/mol
Same arrangement of atoms: Mg2YTi3S8, Mg2Cr3WS8, Mg2YV3S8, Mg2CrFe3S8

---

### KMo2SbO8
Space group P-1 (No. 2), 24 atoms in the conventional cell
Cell: a = 5.009 Å, b = 7.378 Å, c = 10.237 Å, α = 90.27 °, β = 100.73 °, γ = 107.63 °
K ×2 at 0.5943 0.9618 0.6890; neighbours 9 O at 2.67–3.43 Å
Sb ×2 at 0.9517 0.5325 0.8095; neighbours 4 O at 1.99–2.32 Å
Mo ×2 at 0.6414 0.7535 0.0763; neighbours 5 O at 1.71–2.55 Å
Mo ×2 at 0.7878 0.6347 0.4600; neighbours 6 O at 1.70–2.42 Å
O ×2 at 0.1439 0.3816 0.7160; neighbours 2 Mo at 1.91–2.55 Å, 1 Sb at 2.02 Å, 1 K at 3.43 Å
O ×2 at 0.8948 0.9575 0.1487; neighbours 1 Mo at 1.71 Å, 2 K at 2.67–3.39 Å
O ×2 at 0.8607 0.3265 0.4490; neighbours 2 Mo at 1.77–2.42 Å, 1 K at 2.75 Å
O ×2 at 0.5090 0.8118 0.9206; neighbours 1 Mo at 1.72 Å, 1 K at 2.67 Å
O ×2 at 0.1992 0.4310 0.9679; neighbours 1 Mo at 1.87 Å, 1 Sb at 2.13 Å
O ×2 at 0.3539 0.7086 0.1751; neighbours 1 Mo at 1.86 Å, 1 Sb at 1.99 Å, 1 K at 2.72 Å
O ×2 at 0.7350 0.8521 0.4618; neighbours 1 Mo at 1.70 Å, 2 K at 2.73 Å
O ×2 at 0.3696 0.4699 0.3854; neighbours 2 Mo at 1.96–2.07 Å, 1 Sb at 2.32 Å, 1 K at 3.34 Å
Volume 176.7 Å³ per formula unit, formation energy -546 kcal/mol

---

### NaCa3Fe4Si8O24
Space group C2 (No. 5), 80 atoms in the conventional cell
Cell: a = 11.218 Å, b = 8.797 Å, c = 11.122 Å, β = 117.78 °
Na ×2 at 0.0000 0.8288 0.5000; neighbours 6 O at 2.34–2.47 Å
Ca ×2 at 0.5000 0.3531 0.0000; neighbours 6 O at 2.24–2.60 Å
Ca ×4 at 0.0031 0.4042 0.2588; neighbours 6 O at 2.27–2.62 Å
Fe ×2 at 0.5000 0.7787 0.0000; neighbours 4 O at 1.95–2.00 Å
Fe ×4 at 0.0057 0.9726 0.2613; neighbours 4 O at 1.95–2.00 Å
Fe ×2 at 0.5000 0.7048 0.5000; neighbours 6 O at 1.93–2.17 Å
Si ×4 at 0.2370 0.1006 0.4728; neighbours 4 O at 1.59–1.70 Å
Si ×4 at 0.2302 0.1517 0.7183; neighbours 4 O at 1.61–1.69 Å
Si ×4 at 0.2253 0.1103 0.9682; neighbours 4 O at 1.60–1.70 Å
Si ×4 at 0.7300 0.6461 0.2226; neighbours 4 O at 1.61–1.70 Å
O ×4 at 0.1203 0.0118 0.1716; neighbours 1 Si at 1.61 Å, 1 Fe at 1.99 Å, 1 Ca at 2.24 Å
O ×4 at 0.6202 0.7290 0.4220; neighbours 1 Si at 1.62 Å, 1 Fe at 1.93 Å, 1 Ca at 2.27 Å
O ×4 at 0.3287 0.1154 0.6442; neighbours 2 Si at 1.69 Å, 1 Ca at 2.51 Å
O ×4 at 0.3449 0.8078 0.8153; neighbours 1 Si at 1.61 Å, 1 Fe at 2.00 Å, 1 Ca at 2.37 Å
O ×4 at 0.1072 0.0304 0.6497; neighbours 1 Si at 1.63 Å, 2 Fe at 2.00–2.17 Å, 1 Na at 2.34 Å
O ×4 at 0.3198 0.1416 0.8870; neighbours 2 Si at 1.67–1.70 Å, 1 Ca at 2.60 Å
O ×4 at 0.3515 0.4507 0.0776; neighbours 1 Si at 1.60 Å, 1 Fe at 1.98 Å, 1 Ca at 2.37 Å
O ×4 at 0.6197 0.7482 0.9191; neighbours 1 Si at 1.60 Å, 1 Fe at 1.95 Å, 1 Ca at 2.27 Å
O ×4 at 0.1643 0.9395 0.4355; neighbours 1 Si at 1.59 Å, 1 Fe at 1.95 Å, 1 Na at 2.47 Å
O ×4 at 0.8210 0.6147 0.1380; neighbours 2 Si at 1.68–1.70 Å, 1 Ca at 2.62 Å
O ×4 at 0.1730 0.6350 0.6091; neighbours 2 Si at 1.67 Å, 1 Na at 2.44 Å
O ×4 at 0.3545 0.8078 0.3319; neighbours 1 Si at 1.61 Å, 1 Fe at 2.03 Å, 1 Ca at 2.33 Å
Volume 485.5 Å³ per formula unit, formation energy -2485 kcal/mol

---

### Li4Ni2Cr3Sn3O16
Space group P1 (No. 1), 28 atoms in the conventional cell
Cell: a = 5.938 Å, b = 5.949 Å, c = 9.575 Å, α = 89.56 °, β = 89.47 °, γ = 60.42 °
Li ×1 at 0.3170 0.3204 0.1094; neighbours 4 O at 1.94–2.08 Å
Li ×1 at 0.0115 0.0229 0.0069; neighbours 4 O at 1.73–2.01 Å
Li ×1 at 0.0197 0.0072 0.4998; neighbours 4 O at 1.74–1.99 Å
Li ×1 at 0.6612 0.6635 0.6022; neighbours 4 O at 1.91–2.03 Å
Cr ×1 at 0.1638 0.1715 0.7860; neighbours 6 O at 1.90–1.99 Å
Cr ×1 at 0.8588 0.3209 0.2939; neighbours 6 O at 1.78–2.15 Å
Cr ×1 at 0.3516 0.7924 0.2772; neighbours 6 O at 1.76–2.23 Å
Ni ×1 at 0.3319 0.3392 0.5105; neighbours 6 O at 2.09–2.14 Å
Ni ×1 at 0.6646 0.6712 0.0113; neighbours 6 O at 2.06–2.22 Å
Sn ×1 at 0.6585 0.1686 0.7847; neighbours 6 O at 2.03–2.09 Å
Sn ×1 at 0.1655 0.6642 0.7866; neighbours 6 O at 2.03–2.08 Å
Sn ×1 at 0.8242 0.8334 0.2857; neighbours 6 O at 2.03–2.09 Å
O ×1 at 0.6868 0.1738 0.3960; neighbours 1 Cr at 1.90 Å, 1 Li at 1.99 Å, 1 Sn at 2.07 Å, 1 Ni at 2.13 Å
O ×1 at 0.4814 0.4859 0.6598; neighbours 1 Li at 1.91 Å, 2 Sn at 2.03 Å, 1 Ni at 2.10 Å
O ×1 at 0.3246 0.3295 0.9021; neighbours 1 Li at 1.99 Å, 1 Cr at 1.99 Å, 2 Sn at 2.05 Å
O ×1 at 0.0034 0.0072 0.6815; neighbours 1 Li at 1.74 Å, 1 Cr at 1.95 Å, 2 Sn at 2.03 Å
O ×1 at 0.0136 0.9954 0.1874; neighbours 1 Li at 1.73 Å, 2 Cr at 1.96 Å, 1 Sn at 2.03 Å
O ×1 at 0.1684 0.6881 0.3990; neighbours 1 Cr at 1.89 Å, 1 Li at 1.92 Å, 1 Sn at 2.09 Å, 1 Ni at 2.09 Å
O ×1 at 0.4641 0.0373 0.6643; neighbours 1 Cr at 1.94 Å, 1 Li at 2.03 Å, 1 Sn at 2.05 Å, 1 Ni at 2.14 Å
O ×1 at 0.0323 0.4704 0.6663; neighbours 1 Cr at 1.92 Å, 1 Li at 2.02 Å, 1 Sn at 2.05 Å, 1 Ni at 2.14 Å
O ×1 at 0.8418 0.8485 0.9087; neighbours 1 Li at 2.01 Å, 2 Sn at 2.04 Å, 1 Ni at 2.06 Å
O ×1 at 0.1563 0.1731 0.3866; neighbours 2 Cr at 1.78–2.23 Å, 1 Li at 1.89 Å, 1 Ni at 2.13 Å
O ×1 at 0.9519 0.5052 0.1634; neighbours 1 Cr at 1.91 Å, 1 Li at 1.95 Å, 1 Sn at 2.08 Å, 1 Ni at 2.09 Å
O ×1 at 0.4982 0.9611 0.1683; neighbours 1 Cr at 1.92 Å, 1 Li at 1.94 Å, 1 Sn at 2.04 Å, 1 Ni at 2.13 Å
O ×1 at 0.6654 0.6499 0.3957; neighbours 2 Cr at 1.97 Å, 1 Li at 1.98 Å, 1 Sn at 2.04 Å
O ×1 at 0.8529 0.3252 0.8924; neighbours 1 Cr at 1.90 Å, 1 Li at 1.91 Å, 1 Sn at 2.09 Å, 1 Ni at 2.13 Å
O ×1 at 0.5101 0.5127 0.1733; neighbours 2 Cr at 1.76–2.15 Å, 1 Li at 2.08 Å, 1 Ni at 2.22 Å
O ×1 at 0.3197 0.8606 0.8932; neighbours 1 Cr at 1.90 Å, 1 Li at 1.92 Å, 1 Sn at 2.08 Å, 1 Ni at 2.12 Å
Volume 294.1 Å³ per formula unit, formation energy -1241 kcal/mol

---

### Th2TcCu
Space group Fm-3m (No. 225), 16 atoms in the conventional cell
Cell: a = 7.110 Å
Th ×8 at 0.7500 0.2500 0.2500; neighbours 4 Tc at 3.08 Å, 4 Cu at 3.08 Å, 18 Th at 3.56–5.03 Å
Cu ×4 at 0.0000 0.0000 0.0000; neighbours 8 Th at 3.08 Å
Tc ×4 at 0.0000 0.5000 0.0000; neighbours 8 Th at 3.08 Å
Volume 89.9 Å³ per formula unit, formation energy -7 kcal/mol

---

### BaCuP2O7
Space group P-1 (No. 2), 22 atoms in the conventional cell
Cell: a = 5.214 Å, b = 7.319 Å, c = 7.539 Å, α = 102.85 °, β = 91.17 °, γ = 95.59 °
Ba ×2 at 0.1983 0.7758 0.9269; neighbours 11 O at 2.68–3.58 Å
Cu ×2 at 0.8168 0.3583 0.5986; neighbours 5 O at 1.94–2.30 Å
P ×2 at 0.7120 0.8134 0.5981; neighbours 4 O at 1.48–1.61 Å
P ×2 at 0.6923 0.7330 0.2150; neighbours 4 O at 1.50–1.60 Å
O ×2 at 0.9113 0.6689 0.5860; neighbours 1 P at 1.54 Å, 2 Cu at 2.00–2.30 Å, 1 Ba at 2.86 Å
O ×2 at 0.7797 0.9823 0.7477; neighbours 1 P at 1.48 Å, 2 Ba at 2.68–3.21 Å
O ×2 at 0.4392 0.7183 0.6016; neighbours 1 P at 1.52 Å, 1 Cu at 1.94 Å, 1 Ba at 2.75 Å
O ×2 at 0.7267 0.8799 0.4083; neighbours 2 P at 1.60 Å
O ×2 at 0.5674 0.3836 0.7906; neighbours 1 P at 1.52 Å, 1 Cu at 1.96 Å, 2 Ba at 2.94–3.58 Å
O ×2 at 0.2955 0.1558 0.9304; neighbours 1 P at 1.50 Å, 3 Ba at 2.77–2.86 Å
O ×2 at 0.0834 0.3892 0.7960; neighbours 1 P at 1.53 Å, 1 Cu at 1.98 Å, 2 Ba at 2.78–2.98 Å
Volume 139.5 Å³ per formula unit, formation energy -656 kcal/mol

---

### Mg7Mn5O12
Space group P3m1 (No. 156), 24 atoms in the conventional cell
Cell: a = 3.024 Å, c = 29.896 Å
Mg ×1 at 0.0000 0.0000 0.1654; neighbours 6 O at 2.11 Å
Mg ×1 at 0.0000 0.0000 0.4209; neighbours 6 O at 2.11 Å
Mg ×1 at 0.0000 0.0000 0.6692; neighbours 6 O at 2.12 Å
Mg ×1 at 0.3333 0.6667 0.5889; neighbours 6 O at 2.11 Å
Mg ×1 at 0.6667 0.3333 0.7494; neighbours 6 O at 2.12 Å
Mg ×1 at 0.0000 0.0000 0.9099; neighbours 6 O at 2.11 Å
Mg ×1 at 0.3333 0.6667 0.8296; neighbours 6 O at 2.12 Å
Mn ×1 at 0.6667 0.3333 0.9939; neighbours 6 O at 2.18 Å
Mn ×1 at 0.3333 0.6667 0.0815; neighbours 6 O at 2.18 Å
Mn ×1 at 0.6667 0.3333 0.2494; neighbours 6 O at 2.18 Å
Mn ×1 at 0.3333 0.6667 0.3370; neighbours 6 O at 2.18 Å
Mn ×1 at 0.6667 0.3333 0.5049; neighbours 6 O at 2.19 Å
O ×1 at 0.0000 0.0000 0.0377; neighbours 6 Mn at 2.18 Å
O ×1 at 0.6667 0.3333 0.1259; neighbours 3 Mg at 2.11 Å, 3 Mn at 2.19 Å
O ×1 at 0.3333 0.6667 0.2050; neighbours 3 Mg at 2.11 Å, 3 Mn at 2.19 Å
O ×1 at 0.0000 0.0000 0.2932; neighbours 6 Mn at 2.18 Å
O ×1 at 0.6667 0.3333 0.3814; neighbours 3 Mg at 2.11 Å, 3 Mn at 2.19 Å
O ×1 at 0.3333 0.6667 0.4605; neighbours 3 Mg at 2.11 Å, 3 Mn at 2.19 Å
O ×1 at 0.0000 0.0000 0.5493; neighbours 3 Mg at 2.11 Å, 3 Mn at 2.19 Å
O ×1 at 0.6667 0.3333 0.6290; neighbours 6 Mg at 2.12 Å
O ×1 at 0.3333 0.6667 0.7093; neighbours 6 Mg at 2.12 Å
O ×1 at 0.0000 0.0000 0.7895; neighbours 6 Mg at 2.12 Å
O ×1 at 0.6667 0.3333 0.8698; neighbours 6 Mg at 2.12 Å
O ×1 at 0.3333 0.6667 0.9495; neighbours 3 Mg at 2.11 Å, 3 Mn at 2.19 Å
Volume 236.8 Å³ per formula unit, formation energy -1472 kcal/mol

---

### CoP4F12
Space group P-1 (No. 2), 34 atoms in the conventional cell
Cell: a = 7.274 Å, b = 7.629 Å, c = 11.384 Å, α = 99.81 °, β = 99.16 °, γ = 118.18 °
Co ×2 at 0.6367 0.4177 0.2571; neighbours 4 P at 2.10 Å
P ×2 at 0.6499 0.2870 0.4042; neighbours 3 F at 1.55 Å, 1 Co at 2.10 Å
P ×2 at 0.3712 0.2340 0.0984; neighbours 3 F at 1.55 Å, 1 Co at 2.10 Å
P ×2 at 0.8878 0.4168 0.1887; neighbours 3 F at 1.55 Å, 1 Co at 2.10 Å
P ×2 at 0.7478 0.7370 0.3131; neighbours 3 F at 1.54 Å, 1 Co at 2.11 Å
F ×2 at 0.8448 0.2587 0.4488; neighbours 1 P at 1.55 Å
F ×2 at 0.2624 0.3358 0.0298; neighbours 1 P at 1.56 Å
F ×2 at 0.6558 0.4005 0.5336; neighbours 1 P at 1.56 Å
F ×2 at 0.3953 0.1155 0.9828; neighbours 1 P at 1.55 Å
F ×2 at 0.4649 0.0681 0.3960; neighbours 1 P at 1.55 Å
F ×2 at 0.1621 0.0523 0.1107; neighbours 1 P at 1.55 Å
F ×2 at 0.1089 0.6202 0.2196; neighbours 1 P at 1.55 Å
F ×2 at 0.9651 0.8960 0.2955; neighbours 1 P at 1.54 Å
F ×2 at 0.9766 0.2783 0.2248; neighbours 1 P at 1.55 Å
F ×2 at 0.6054 0.8190 0.2568; neighbours 1 P at 1.55 Å
F ×2 at 0.8502 0.3472 0.0469; neighbours 1 P at 1.55 Å
F ×2 at 0.7857 0.8395 0.4514; neighbours 1 P at 1.55 Å
Volume 263.7 Å³ per formula unit, formation energy -939 kcal/mol

Crystal structures (±0.05 eV/atom)

### HoAl
Space group Pbcm (No. 57), 16 atoms in the conventional cell
Cell: a = 5.787 Å, b = 11.301 Å, c = 5.550 Å
Ho ×4 at 0.1576 0.4840 0.7500; neighbours 8 Al at 3.02–3.35 Å, 7 Ho at 3.33–3.82 Å
Ho ×4 at 0.3955 0.1689 0.7500; neighbours 8 Al at 3.02–3.49 Å, 7 Ho at 3.33–3.82 Å
Al ×4 at 0.9260 0.2500 0.5000; neighbours 4 Al at 2.72–2.77 Å, 8 Ho at 3.19–3.49 Å
Al ×4 at 0.6554 0.4033 0.7500; neighbours 2 Al at 2.72 Å, 8 Ho at 3.02–3.26 Å
Volume 45.4 Å³ per formula unit, formation energy -0.485 eV/atom

---

### MoSeS2Cl5
Space group C2/c (No. 15), 72 atoms in the conventional cell
Cell: a = 16.545 Å, b = 9.392 Å, c = 12.592 Å, β = 116.30 °
Mo ×8 at 0.9223 0.6817 0.2672; neighbours 3 Cl at 2.40–2.44 Å, 4 S at 2.41–2.43 Å, 1 Se at 2.67 Å, 1 Mo at 2.79 Å
Se ×8 at 0.6562 0.5696 0.7332; neighbours 2 Cl at 2.18 Å, 1 Mo at 2.67 Å
S ×8 at 0.0611 0.8033 0.3907; neighbours 1 S at 2.00 Å, 2 Mo at 2.41 Å
S ×8 at 0.9323 0.4083 0.5926; neighbours 1 S at 2.00 Å, 2 Mo at 2.42 Å
Cl ×8 at 0.8884 0.5644 0.7810; neighbours 1 Mo at 2.40 Å
Cl ×8 at 0.1984 0.0410 0.4016; neighbours 1 Se at 2.18 Å
Cl ×8 at 0.0495 0.9154 0.6363; neighbours 1 Se at 2.19 Å
Cl ×8 at 0.7595 0.3027 0.6473; neighbours 1 Mo at 2.44 Å
Cl ×8 at 0.8913 0.2784 0.9370; neighbours 1 Mo at 2.44 Å
Volume 219.3 Å³ per formula unit, formation energy -0.656 eV/atom